# Crystal structure (calculated, machine-learned potential, ±1.2 kcal/mol per atom)

### Mg5Si2N6
Space group P1 (No. 1), 52 atoms in the conventional cell
Cell: a = 5.304 Å, b = 10.158 Å, c = 10.629 Å, α = 89.98 °, β = 89.21 °, γ = 89.84 °
Mg ×1 at 0.1100 0.7142 0.1385
Mg ×1 at 0.1170 0.7897 0.6373
Mg ×1 at 0.3626 0.2889 0.8669
Mg ×1 at 0.3667 0.2162 0.3765
Mg ×1 at 0.8235 0.0763 0.2849
Mg ×1 at 0.8320 0.4269 0.7913
Mg ×1 at 0.6475 0.9285 0.7098
Mg ×1 at 0.6354 0.5855 0.2106
Mg ×1 at 0.0138 0.4721 0.0218
Mg ×1 at 0.9856 0.0250 0.5199
Mg ×1 at 0.2744 0.6024 0.4141
Mg ×1 at 0.2820 0.8963 0.9146
Mg ×1 at 0.1852 0.3985 0.5850
Mg ×1 at 0.2798 0.1090 0.0830
Mg ×1 at 0.7984 0.3986 0.4004
Mg ×1 at 0.8138 0.0879 0.9091
Mg ×1 at 0.6661 0.5953 0.5940
Mg ×1 at 0.6601 0.8950 0.0952
Mg ×1 at 0.5038 0.5250 0.9784
Mg ×1 at 0.4930 0.9742 0.4775
Si ×1 at 0.2782 0.3965 0.2213
Si ×1 at 0.1889 0.1037 0.7256
Si ×1 at 0.2902 0.6032 0.7743
Si ×1 at 0.2825 0.8991 0.2742
Si ×1 at 0.6749 0.2270 0.6095
Si ×1 at 0.7630 0.2698 0.1058
Si ×1 at 0.7988 0.7717 0.3948
Si ×1 at 0.8047 0.7269 0.8921
N ×1 at 0.2877 0.5432 0.1429
N ×1 at 0.2895 0.9676 0.6422
N ×1 at 0.1931 0.4665 0.8539
N ×1 at 0.1892 0.0410 0.3501
N ×1 at 0.6898 0.1535 0.4601
N ×1 at 0.6966 0.3449 0.9607
N ×1 at 0.7883 0.8404 0.5462
N ×1 at 0.7909 0.6584 0.0462
N ×1 at 0.1912 0.3997 0.3804
N ×1 at 0.2189 0.0986 0.8873
N ×1 at 0.2605 0.6007 0.6122
N ×1 at 0.2507 0.9002 0.1127
N ×1 at 0.7901 0.3867 0.6040
N ×1 at 0.6949 0.1052 0.1020
N ×1 at 0.6817 0.6125 0.3959
N ×1 at 0.6825 0.8846 0.8960
N ×1 at 0.1084 0.7663 0.3338
N ×1 at 0.1135 0.7370 0.8313
N ×1 at 0.8553 0.1169 0.7029
N ×1 at 0.0934 0.2900 0.1315
N ×1 at 0.6003 0.3477 0.2302
N ×1 at 0.3624 0.2381 0.6682
N ×1 at 0.6236 0.6161 0.8011
N ×1 at 0.6158 0.8809 0.3014
Volume 143.1 Å³ per formula unit, formation energy −332 kcal/mol